Crystal structure (calculated, ±5 kJ/mol per atom)

TmPd2Si
Space group Pnma (No. 62), 16 atoms in the conventional cell
Cell: a = 7.236 Å, b = 6.884 Å, c = 5.399 Å
Tm ×4 at 0.9701 0.7500 0.8604; neighbours 5 Si at 2.91–3.70 Å, 10 Pd at 2.94–3.42 Å, 4 Tm at 3.78–3.81 Å
Si ×4 at 0.6212 0.7500 0.1409; neighbours 6 Pd at 2.45–2.57 Å, 5 Tm at 2.91–3.70 Å
Pd ×8 at 0.8223 0.5515 0.4056; neighbours 3 Si at 2.45–2.57 Å, 4 Pd at 2.73–2.98 Å, 5 Tm at 2.94–3.42 Å
Volume 67.2 Å³ per formula unit, formation energy -395 kJ/mol